## Relaxed crystal structure (calculated, ±0.03 eV/atom)

Na3VF6
Space group P2_1/c (No. 14), 20 atoms in the conventional cell
Cell: a = 5.449 Å, b = 5.696 Å, c = 9.531 Å, β = 124.21 °
Na ×4 at 0.7234 0.5609 0.7433; neighbours 7 F at 2.27–2.74 Å
Na ×2 at 0.5000 0.5000 0.0000; neighbours 6 F at 2.19–2.28 Å
V ×2 at 0.0000 0.5000 0.5000; neighbours 6 F at 1.93 Å
F ×4 at 0.7574 0.2208 0.4255; neighbours 1 V at 1.93 Å, 3 Na at 2.27–2.50 Å
F ×4 at 0.3445 0.3201 0.5548; neighbours 1 V at 1.93 Å, 4 Na at 2.19–2.74 Å
F ×4 at 0.1044 0.0589 0.2274; neighbours 1 V at 1.94 Å, 3 Na at 2.27–2.31 Å
Volume 122.3 Å³ per formula unit, formation energy -3.133 eV/atom